Relaxed crystal structure (computed, from a machine-learned potential, ±0.03 eV per atom)

### Cu3SbS4
Space group P1 (No. 1), 16 atoms in the conventional cell
Cell: a = 6.403 Å, b = 7.241 Å, c = 8.933 Å, α = 92.43 °, β = 102.70 °, γ = 107.25 °
Cu ×1 at 0.9372 0.3627 0.9979; neighbours 3 S at 2.17–2.31 Å
Cu ×1 at 0.4513 0.4494 0.0105; neighbours 2 S at 2.17 Å
Cu ×1 at 0.4286 0.2057 0.2877; neighbours 3 S at 2.22–2.31 Å
Cu ×1 at 0.6051 0.5897 0.6012; neighbours 3 S at 2.20–2.45 Å
Cu ×1 at 0.9873 0.9831 0.4801; neighbours 2 S at 2.16 Å
Cu ×1 at 0.6007 0.9914 0.0589; neighbours 3 S at 2.17–2.44 Å
Sb ×1 at 0.5473 0.1960 0.7088; neighbours 4 S at 2.32–2.44 Å
Sb ×1 at 0.4218 0.7478 0.2953; neighbours 4 S at 2.31–2.41 Å
S ×1 at 0.6928 0.5111 0.8676; neighbours 3 Cu at 2.17–2.45 Å, 1 Sb at 2.44 Å
S ×1 at 0.2444 0.4160 0.1784; neighbours 3 Cu at 2.17–2.31 Å, 1 Sb at 2.41 Å
S ×1 at 0.7764 0.0478 0.8754; neighbours 2 Cu at 2.17–2.31 Å, 1 Sb at 2.37 Å
S ×1 at 0.2639 0.9367 0.1225; neighbours 2 Cu at 2.22–2.28 Å, 1 Sb at 2.36 Å
S ×1 at 0.7895 0.8313 0.2558; neighbours 2 Cu at 2.17–2.44 Å, 1 Sb at 2.36 Å
S ×1 at 0.3897 0.7763 0.5477; neighbours 1 Cu at 2.20 Å, 1 Sb at 2.31 Å
S ×1 at 0.6947 0.3355 0.5022; neighbours 2 Cu at 2.22–2.28 Å, 1 Sb at 2.38 Å
S ×1 at 0.1693 0.1195 0.7101; neighbours 1 Cu at 2.16 Å, 1 Sb at 2.32 Å
Volume 191.6 Å³ per formula unit, formation energy -1.08 eV per formula unit